Relaxed crystal structure (computed, machine-learned potential, ±1.2 kcal/mol per atom)

Mg2ZnSb2
Space group P3m1 (No. 156), 5 atoms in the conventional cell
Cell: a = 4.419 Å, c = 7.183 Å
Mg ×1 at 0.0000 0.0000 0.3756; neighbours 4 Sb at 2.77–2.80 Å, 3 Zn at 3.12 Å
Mg ×1 at 0.3333 0.6667 0.0078; neighbours 6 Sb at 3.00–3.09 Å
Zn ×1 at 0.6667 0.3333 0.6246; neighbours 4 Sb at 2.75–2.86 Å, 3 Mg at 3.12 Å
Sb ×1 at 0.6667 0.3333 0.2263; neighbours 6 Mg at 2.77–3.00 Å, 1 Zn at 2.86 Å
Sb ×1 at 0.0000 0.0000 0.7657; neighbours 3 Zn at 2.75 Å, 4 Mg at 2.80–3.09 Å
Volume 121.5 Å³ per formula unit, formation energy -42 kcal/mol